Crystal structure (computed, machine-learned potential, ±3 kJ/mol per atom)

Na2NiPO4F
Space group P2_1/c (No. 14), 72 atoms in the conventional cell
Cell: a = 13.388 Å, b = 5.164 Å, c = 13.647 Å, β = 120.55 °
Na ×4; neighbours 5 O at 2.28–2.81 Å, 2 F at 2.34–2.36 Å
Na ×4; neighbours 2 F at 2.31–2.56 Å, 5 O at 2.33–2.92 Å
Na ×4; neighbours 5 O at 2.27–2.79 Å, 2 F at 2.33–2.35 Å
Na ×4; neighbours 2 F at 2.31–2.58 Å, 5 O at 2.33–2.92 Å
Ni ×4; neighbours 2 F at 2.02–2.07 Å, 4 O at 2.03–2.08 Å
Ni ×4; neighbours 2 F at 2.00–2.09 Å, 4 O at 2.03–2.08 Å
P ×4; neighbours 4 O at 1.52–1.55 Å
P ×4; neighbours 4 O at 1.52–1.55 Å
O ×4; neighbours 1 P at 1.55 Å, 1 Ni at 2.03 Å, 2 Na at 2.37–2.38 Å
O ×4; neighbours 1 P at 1.55 Å, 1 Ni at 2.04 Å, 2 Na at 2.36 Å
O ×4; neighbours 1 P at 1.55 Å, 2 Ni at 2.04–2.08 Å, 1 Na at 2.36 Å
O ×4; neighbours 1 P at 1.54 Å, 1 Ni at 2.04 Å, 3 Na at 2.40–2.79 Å
O ×4; neighbours 1 P at 1.52 Å, 4 Na at 2.28–2.92 Å
O ×4; neighbours 1 P at 1.52 Å, 4 Na at 2.27–2.92 Å
O ×4; neighbours 1 P at 1.54 Å, 1 Ni at 2.03 Å, 3 Na at 2.40–2.81 Å
O ×4; neighbours 1 P at 1.55 Å, 2 Ni at 2.04–2.08 Å, 1 Na at 2.36 Å
F ×4; neighbours 2 Ni at 2.07 Å, 4 Na at 2.31–2.36 Å
F ×4; neighbours 2 Ni at 2.00–2.02 Å, 4 Na at 2.34–2.58 Å
Volume 101.6 Å³ per formula unit, formation energy -2104 kJ/mol


Crystal structures (±0.9 kcal/mol per atom)

### Na2NiVF7
Space group C2/c (No. 15), 44 atoms in the conventional cell
Cell: a = 12.477 Å, b = 7.398 Å, c = 7.191 Å, β = 124.86 °
Na ×4 at 0.0000 0.0000 0.5000; neighbours 8 F at 2.41–2.75 Å
Na ×4 at 0.2500 0.7500 0.5000; neighbours 8 F at 2.21–2.79 Å
V ×4 at 0.2500 0.2500 0.5000; neighbours 6 F at 1.91–1.95 Å
Ni ×4 at 0.5000 0.0000 0.5000; neighbours 6 F at 1.95–1.99 Å
F ×4 at 0.0000 0.3994 0.7500; neighbours 2 Ni at 1.95 Å, 2 Na at 2.79 Å
F ×8 at 0.1589 0.9798 0.9111; neighbours 1 V at 1.94 Å, 3 Na at 2.21–2.45 Å
F ×8 at 0.6306 0.1907 0.6798; neighbours 1 V at 1.95 Å, 1 Ni at 1.98 Å, 2 Na at 2.51–2.67 Å
F ×8 at 0.8626 0.3155 0.9110; neighbours 1 V at 1.91 Å, 1 Ni at 1.99 Å, 2 Na at 2.49–2.75 Å
Volume 136.2 Å³ per formula unit, formation energy -737 kcal/mol

---

### NaNiZr2F11
Space group C2/m (No. 12), 30 atoms in the conventional cell
Cell: a = 9.027 Å, b = 6.658 Å, c = 7.715 Å, β = 116.15 °
Na ×2 at 0.5000 0.5000 0.0000; neighbours 8 F at 2.18–2.72 Å
Zr ×4 at 0.9928 0.5000 0.7632; neighbours 7 F at 1.94–2.13 Å
Ni ×2 at 0.0000 0.0000 0.5000; neighbours 6 F at 1.99–2.02 Å
F ×8 at 0.9827 0.2034 0.6852; neighbours 1 Ni at 2.02 Å, 1 Zr at 2.05 Å, 1 Na at 2.72 Å
F ×2 at 0.0000 0.5000 0.5000; neighbours 2 Zr at 2.06 Å
F ×4 at 0.0000 0.6723 0.0000; neighbours 2 Zr at 2.13 Å, 1 Na at 2.18 Å
F ×4 at 0.2554 0.5000 0.3504; neighbours 1 Ni at 1.99 Å, 1 Zr at 2.01 Å
F ×4 at 0.2327 0.5000 0.8912; neighbours 1 Zr at 1.94 Å, 1 Na at 2.18 Å
Volume 208.1 Å³ per formula unit, formation energy -1221 kcal/mol

---

### NaNp3F13
Space group P6_3/mmc (No. 194), 68 atoms in the conventional cell
Cell: a = 8.066 Å, c = 16.303 Å
Na ×4 at 0.3333 0.6667 0.6271; neighbours 8 F at 2.00–2.94 Å
Np ×12 at 0.6676 0.8338 0.3868; neighbours 9 F at 2.25–2.53 Å
F ×12 at 0.3282 0.0000 0.5000; neighbours 2 Np at 2.27 Å
F ×12 at 0.4634 0.5366 0.1578; neighbours 2 Np at 2.25 Å, 1 Na at 2.88 Å
F ×2 at 0.6667 0.3333 0.2500; neighbours 2 Na at 2.00 Å
F ×6 at 0.1426 0.2851 0.2500; neighbours 2 Np at 2.25 Å
F ×4 at 0.6667 0.3333 0.5530; neighbours 3 Np at 2.53 Å, 1 Na at 2.94 Å
F ×12 at 0.8448 0.6896 0.3596; neighbours 2 Np at 2.29 Å, 1 Na at 2.50 Å
F ×4 at 0.0000 0.0000 0.5759; neighbours 3 Np at 2.40 Å
Volume 229.6 Å³ per formula unit, formation energy -1472 kcal/mol

---

### NaNp2F9
Space group Pnma (No. 62), 48 atoms in the conventional cell
Cell: a = 8.540 Å, b = 11.002 Å, c = 6.900 Å
Na ×4 at 0.0314 0.7500 0.8412; neighbours 6 F at 2.41–2.53 Å
Np ×8 at 0.6728 0.9524 0.1598; neighbours 9 F at 2.23–2.38 Å
F ×8 at 0.4993 0.1043 0.0826; neighbours 2 Np at 2.30–2.31 Å, 1 Na at 2.41 Å
F ×8 at 0.8030 0.1015 0.9862; neighbours 2 Np at 2.32–2.34 Å, 1 Na at 2.47 Å
F ×8 at 0.2958 0.6116 0.6326; neighbours 2 Np at 2.28–2.38 Å, 1 Na at 2.53 Å
F ×8 at 0.4297 0.9153 0.2892; neighbours 2 Np at 2.26–2.30 Å
F ×4 at 0.8285 0.2500 0.6707; neighbours 2 Np at 2.23 Å
Volume 162.1 Å³ per formula unit, formation energy -1045 kcal/mol

---

### Na2PO3F
Space group P2_12_12_1 (No. 19), 56 atoms in the conventional cell
Cell: a = 5.385 Å, b = 6.860 Å, c = 18.867 Å
Na ×4 at 0.7713 0.9139 0.0375; neighbours 1 F at 2.26 Å, 7 O at 2.35–3.01 Å
Na ×4 at 0.7813 0.5607 0.1904; neighbours 5 O at 2.27–2.67 Å, 1 F at 2.27 Å
Na ×4 at 0.7464 0.2108 0.8772; neighbours 5 O at 2.36–2.49 Å, 1 F at 2.61 Å
Na ×4 at 0.7404 0.7229 0.8657; neighbours 6 O at 2.25–2.51 Å
P ×4 at 0.6992 0.0283 0.2102; neighbours 3 O at 1.50 Å, 1 F at 1.62 Å
P ×4 at 0.7488 0.4738 0.0319; neighbours 3 O at 1.50 Å, 1 F at 1.60 Å
O ×4 at 0.8124 0.8805 0.1610; neighbours 1 P at 1.50 Å, 3 Na at 2.27–2.46 Å
O ×4 at 0.7120 0.9776 0.7857; neighbours 1 P at 1.50 Å, 3 Na at 2.31–2.38 Å
O ×4 at 0.5068 0.4617 0.5625; neighbours 1 P at 1.50 Å, 5 Na at 2.43–2.88 Å
O ×4 at 0.7752 0.5002 0.4532; neighbours 1 P at 1.50 Å, 4 Na at 2.25–3.01 Å
O ×4 at 0.9722 0.4568 0.5738; neighbours 1 P at 1.51 Å, 5 Na at 2.49–2.94 Å
O ×4 at 0.0772 0.9471 0.7017; neighbours 1 P at 1.51 Å, 3 Na at 2.31–2.48 Å
F ×4 at 0.8135 0.2315 0.1817; neighbours 1 P at 1.62 Å, 2 Na at 2.27–2.61 Å
F ×4 at 0.7548 0.7578 0.5416; neighbours 1 P at 1.60 Å, 1 Na at 2.26 Å
Volume 87.1 Å³ per formula unit, formation energy -427 kcal/mol

---

### NaPOF6
Space group Imma (No. 74), 36 atoms in the conventional cell
Cell: a = 9.310 Å, b = 10.372 Å, c = 5.790 Å
Na ×4 at 0.7500 0.2500 0.7500; neighbours 4 F at 2.22 Å, 2 O at 2.60 Å
P ×4 at 0.5000 0.5000 0.0000; neighbours 6 F at 1.59–1.61 Å
O ×4 at 0.0000 0.2500 0.9483; neighbours 2 Na at 2.60 Å
F ×8 at 0.0000 0.0420 0.2366; neighbours 1 P at 1.59 Å
F ×16 at 0.3777 0.6061 0.0535; neighbours 1 P at 1.61 Å, 1 Na at 2.22 Å
Volume 139.8 Å³ per formula unit, formation energy -483 kcal/mol

---

### Na5TiP2O9F
Space group Pbca (No. 61), 144 atoms in the conventional cell
Cell: a = 10.949 Å, b = 13.585 Å, c = 11.680 Å
Na ×8 at 0.2478 0.2569 0.3380; neighbours 5 O at 2.23–2.52 Å, 1 F at 2.42 Å
Na ×8 at 0.7418 0.5018 0.6678; neighbours 4 O at 2.28–2.33 Å, 1 F at 2.37 Å
Na ×8 at 0.0135 0.3753 0.2503; neighbours 5 O at 2.28–2.67 Å, 1 F at 2.34 Å
Na ×4 at 0.0000 0.5000 0.0000; neighbours 6 O at 2.32–2.58 Å
Na ×8 at 0.7470 0.6243 0.4229; neighbours 5 O at 2.27–2.58 Å, 1 F at 2.31 Å
Na ×4 at 0.0000 0.5000 0.5000; neighbours 2 F at 2.26 Å, 4 O at 2.37–2.58 Å
Ti ×8 at 0.9857 0.7655 0.0039; neighbours 5 O at 1.69–2.03 Å, 1 F at 2.20 Å
P ×8 at 0.0138 0.8709 0.7449; neighbours 4 O at 1.52–1.56 Å
P ×8 at 0.7485 0.3735 0.4223; neighbours 4 O at 1.51–1.56 Å
O ×8 at 0.4582 0.8524 0.6339; neighbours 1 P at 1.56 Å, 1 Ti at 2.02 Å, 2 Na at 2.43–2.58 Å
O ×8 at 0.4637 0.9675 0.8002; neighbours 1 P at 1.52 Å, 3 Na at 2.28–2.41 Å
O ×8 at 0.2737 0.8732 0.2053; neighbours 1 P at 1.51 Å, 3 Na at 2.23–2.39 Å
O ×8 at 0.8876 0.1411 0.9448; neighbours 1 P at 1.56 Å, 1 Ti at 1.97 Å, 2 Na at 2.37–2.67 Å
O ×8 at 0.3475 0.1298 0.2525; neighbours 1 P at 1.52 Å, 3 Na at 2.27–2.32 Å
O ×8 at 0.8161 0.7166 0.9785; neighbours 1 P at 1.56 Å, 1 Ti at 1.99 Å, 2 Na at 2.32–2.38 Å
O ×8 at 0.2929 0.9676 0.0207; neighbours 1 P at 1.51 Å, 3 Na at 2.27–2.32 Å
O ×8 at 0.0294 0.2162 0.3327; neighbours 1 P at 1.56 Å, 1 Ti at 2.03 Å, 2 Na at 2.37–2.45 Å
O ×8 at 0.0700 0.8252 0.4438; neighbours 1 Ti at 1.69 Å, 4 Na at 2.52–2.58 Å
F ×8 at 0.3767 0.8850 0.4214; neighbours 1 Ti at 2.20 Å, 5 Na at 2.26–2.42 Å
Volume 217.2 Å³ per formula unit, formation energy -1139 kcal/mol

---

### Na3Ti2P2O10F
Space group Fmm2 (No. 42), 72 atoms in the conventional cell
Cell: a = 9.056 Å, b = 10.536 Å, c = 9.064 Å
Na ×8 at 0.7814 0.5000 0.9774; neighbours 6 O at 2.42–2.56 Å, 1 F at 2.55 Å
Na ×4 at 0.5000 0.0000 0.2372; neighbours 1 F at 2.29 Å, 6 O at 2.43–2.47 Å
Ti ×8 at 0.0000 0.8011 0.0091; neighbours 5 O at 1.68–2.05 Å, 1 F at 2.10 Å
P ×8 at 0.7500 0.7500 0.2488; neighbours 4 O at 1.53 Å
O ×16 at 0.6590 0.6599 0.1521; neighbours 1 P at 1.53 Å, 1 Ti at 1.98 Å, 1 Na at 2.56 Å
O ×16 at 0.6514 0.8339 0.3458; neighbours 1 P at 1.53 Å, 1 Ti at 2.05 Å, 2 Na at 2.42 Å
O ×8 at 0.0000 0.6417 0.0206; neighbours 1 Ti at 1.68 Å, 3 Na at 2.47–2.51 Å
F ×4 at 0.0000 0.5000 0.4903; neighbours 2 Ti at 2.10 Å, 3 Na at 2.29–2.55 Å
Volume 216.2 Å³ per formula unit, formation energy -1197 kcal/mol